## Relaxed crystal structures (computed, ±0.7 kcal/mol per atom)

NaInTa3SiP5O24
Space group P1 (No. 1), 105 atoms in the conventional cell
Cell: a = 8.677 Å, b = 8.684 Å, c = 22.330 Å, α = 89.78 °, β = 89.89 °, γ = 60.03 °
Na: neighbours 6 O at 2.32–2.77 Å
Ta: neighbours 6 O at 1.87–2.05 Å
In: neighbours 6 O at 2.04–2.16 Å
Si: neighbours 4 O at 1.56–1.64 Å
P: neighbours 4 O at 1.49–1.56 Å
O: neighbours 0 to 1 P at 1.49–1.56 Å, 0 to 1 Ta at 1.87–2.05 Å, 0 to 1 Si at 1.56–1.64 Å, 0 to 1 In at 2.04–2.16 Å, 0 to 1 Na at 2.32–2.77 Å
Volume 485.9 Å³ per formula unit, formation energy -2219 kcal/mol

Na3InTa3Si3P3O24
Space group P1 (No. 1), 111 atoms in the conventional cell
Cell: a = 8.769 Å, b = 8.796 Å, c = 22.136 Å, α = 90.05 °, β = 90.18 °, γ = 119.86 °
Na: neighbours 6 to 8 O at 2.24–2.92 Å
Ta: neighbours 6 O at 1.87–2.13 Å
In: neighbours 6 O at 2.02–2.22 Å
Si: neighbours 4 O at 1.56–1.67 Å
P: neighbours 4 O at 1.49–1.57 Å
O: neighbours 0 to 1 P at 1.49–1.57 Å, 0 to 1 In at 2.02–2.22 Å, 0 to 3 Na at 2.24–2.92 Å, 0 to 1 Si at 1.56–1.67 Å, 0 to 1 Ta at 1.87–2.13 Å
Volume 493.6 Å³ per formula unit, formation energy -2396 kcal/mol

Na3InTaSi2PO12
Space group Cc (No. 9), 240 atoms in the conventional cell
Cell: a = 15.455 Å, b = 26.881 Å, c = 8.864 Å, β = 124.42 °
Na ×4 at 0.2598 0.7499 0.5221; neighbours 6 O at 2.41–2.49 Å
Na ×4 at 0.7399 0.9115 0.4600; neighbours 6 O at 2.28–2.60 Å
Na ×4 at 0.7457 0.5790 0.4744; neighbours 6 O at 2.29–2.62 Å
Na ×4 at 0.4970 0.9639 0.2331; neighbours 7 O at 2.30–2.89 Å
Na ×4 at 0.4944 0.6293 0.2337; neighbours 8 O at 2.32–2.89 Å
Na ×4 at 0.0002 0.7946 0.2487; neighbours 7 O at 2.32–2.93 Å
Na ×4 at 0.3266 0.8557 0.3964; neighbours 8 O at 2.38–2.86 Å
Na ×4 at 0.3296 0.5234 0.3999; neighbours 9 O at 2.31–2.98 Å
Na ×4 at 0.1914 0.6922 0.1324; neighbours 7 O at 2.41–2.95 Å
Ta ×4 at 0.1036 0.7527 0.6483; neighbours 6 O at 1.90–2.13 Å
Ta ×4 at 0.6042 0.9170 0.6380; neighbours 6 O at 1.90–2.10 Å
Ta ×4 at 0.6050 0.5832 0.6467; neighbours 6 O at 1.90–2.13 Å
In ×4 at 0.8998 0.7516 0.8621; neighbours 6 O at 2.04–2.27 Å
In ×4 at 0.3948 0.9173 0.8538; neighbours 6 O at 2.01–2.20 Å
In ×4 at 0.3952 0.5833 0.8491; neighbours 6 O at 2.01–2.27 Å
Si ×4 at 0.3477 0.7012 0.9528; neighbours 4 O at 1.60–1.66 Å
Si ×4 at 0.8547 0.8717 0.9458; neighbours 4 O at 1.57–1.66 Å
Si ×4 at 0.8515 0.5381 0.9424; neighbours 4 O at 1.57–1.70 Å
Si ×4 at 0.6460 0.7010 0.5584; neighbours 4 O at 1.59–1.66 Å
Si ×4 at 0.1455 0.8689 0.5548; neighbours 4 O at 1.57–1.70 Å
Si ×4 at 0.1451 0.5324 0.5441; neighbours 4 O at 1.57–1.70 Å
P ×4 at 0.0094 0.6804 0.2705; neighbours 4 O at 1.48–1.58 Å
P ×4 at 0.4968 0.8467 0.2519; neighbours 4 O at 1.50–1.57 Å
P ×4 at 0.5017 0.5149 0.2647; neighbours 4 O at 1.50–1.57 Å
O ×4 at 0.1431 0.8070 0.5518; neighbours 1 Si at 1.66 Å, 1 Ta at 1.96 Å, 2 Na at 2.35–2.49 Å
O ×4 at 0.6475 0.9700 0.5399; neighbours 1 Si at 1.68 Å, 1 Ta at 1.97 Å, 3 Na at 2.38–2.83 Å
O ×4 at 0.6508 0.6405 0.5647; neighbours 1 Si at 1.63 Å, 1 Ta at 1.99 Å, 3 Na at 2.55–2.65 Å
O ×4 at 0.8481 0.8123 0.9599; neighbours 1 Si at 1.61 Å, 1 In at 2.20 Å, 3 Na at 2.35–2.52 Å
O ×4 at 0.3490 0.9793 0.9465; neighbours 1 Si at 1.58 Å, 1 In at 2.15 Å, 2 Na at 2.30–2.35 Å
O ×4 at 0.3392 0.6425 0.9194; neighbours 1 Si at 1.60 Å, 1 In at 2.07 Å, 2 Na at 2.28–2.47 Å
O ×4 at 0.4334 0.8191 0.3070; neighbours 1 P at 1.51 Å, 1 In at 2.10 Å, 1 Na at 2.41 Å
O ×4 at 0.9480 0.9886 0.3396; neighbours 1 P at 1.50 Å, 1 In at 2.12 Å, 1 Na at 2.37 Å
O ×4 at 0.9637 0.6484 0.3447; neighbours 1 P at 1.48 Å, 1 In at 2.09 Å
O ×4 at 0.5537 0.8097 0.2024; neighbours 1 P at 1.55 Å, 1 Ta at 2.02 Å
O ×4 at 0.0552 0.9763 0.2086; neighbours 1 P at 1.57 Å, 1 Ta at 1.98 Å, 1 Na at 2.98 Å
O ×4 at 0.0698 0.6482 0.2094; neighbours 1 P at 1.58 Å, 1 Ta at 2.03 Å, 1 Na at 2.62 Å
O ×4 at 0.2472 0.7290 0.7749; neighbours 1 Si at 1.64 Å, 1 Ta at 1.94 Å, 1 Na at 2.42 Å
O ×4 at 0.7513 0.8916 0.7480; neighbours 1 Si at 1.66 Å, 1 Ta at 2.02 Å, 3 Na at 2.43–2.58 Å
O ×4 at 0.7499 0.5615 0.7514; neighbours 1 Si at 1.65 Å, 1 Ta at 1.97 Å, 2 Na at 2.46–2.51 Å
O ×4 at 0.7472 0.7231 0.7417; neighbours 1 Si at 1.60 Å, 1 In at 2.11 Å, 3 Na at 2.43–2.49 Å
O ×4 at 0.2467 0.8874 0.7385; neighbours 1 Si at 1.57 Å, 1 In at 2.07 Å, 1 Na at 2.29 Å
O ×4 at 0.2474 0.5480 0.7345; neighbours 1 Si at 1.58 Å, 1 In at 2.13 Å, 2 Na at 2.31–2.34 Å
O ×4 at 0.3469 0.7078 0.1317; neighbours 1 Si at 1.60 Å, 1 In at 2.04 Å, 2 Na at 2.44–2.85 Å
O ×4 at 0.8538 0.9039 0.0931; neighbours 1 Si at 1.57 Å, 1 In at 2.01 Å, 1 Na at 2.48 Å
O ×4 at 0.8525 0.5651 0.1001; neighbours 1 Si at 1.57 Å, 1 In at 2.01 Å, 1 Na at 2.67 Å
O ×4 at 0.6304 0.7155 0.3621; neighbours 1 Si at 1.66 Å, 1 Ta at 1.90 Å, 1 Na at 2.89 Å
O ×4 at 0.1357 0.8821 0.3579; neighbours 1 Si at 1.70 Å, 1 Ta at 1.90 Å, 2 Na at 2.86–2.93 Å
O ×4 at 0.1366 0.5484 0.3506; neighbours 1 Si at 1.70 Å, 1 Ta at 1.90 Å, 2 Na at 2.84–2.89 Å
O ×4 at 0.4569 0.7246 0.9872; neighbours 1 Si at 1.66 Å, 1 Ta at 1.97 Å, 1 Na at 2.60 Å
O ×4 at 0.9628 0.8905 0.9641; neighbours 1 Si at 1.66 Å, 1 Ta at 1.98 Å, 2 Na at 2.41–2.93 Å
O ×4 at 0.9607 0.5615 0.9659; neighbours 1 Si at 1.70 Å, 1 Ta at 1.94 Å, 2 Na at 2.52–2.86 Å
O ×4 at 0.5486 0.7239 0.5509; neighbours 1 Si at 1.59 Å, 1 In at 2.04 Å, 2 Na at 2.32–2.95 Å
O ×4 at 0.0415 0.8873 0.5323; neighbours 1 Si at 1.58 Å, 1 In at 2.06 Å, 1 Na at 2.32 Å
O ×4 at 0.0409 0.5485 0.5233; neighbours 1 Si at 1.57 Å, 1 In at 2.09 Å, 1 Na at 2.34 Å
O ×4 at 0.0881 0.7175 0.4188; neighbours 1 P at 1.55 Å, 1 Ta at 2.13 Å, 2 Na at 2.43–2.47 Å
O ×4 at 0.5880 0.8744 0.4247; neighbours 1 P at 1.57 Å, 1 Ta at 2.10 Å, 3 Na at 2.40–2.82 Å
O ×4 at 0.5875 0.5490 0.4148; neighbours 1 P at 1.54 Å, 1 Ta at 2.13 Å, 2 Na at 2.33–2.59 Å
O ×4 at 0.9231 0.7103 0.1053; neighbours 1 P at 1.54 Å, 1 In at 2.27 Å, 3 Na at 2.38–2.54 Å
O ×4 at 0.4286 0.8850 0.1094; neighbours 1 P at 1.50 Å, 1 In at 2.20 Å, 2 Na at 2.35–2.56 Å
O ×4 at 0.4207 0.5458 0.1007; neighbours 1 P at 1.52 Å, 1 In at 2.27 Å, 3 Na at 2.40–2.60 Å
Volume 253.2 Å³ per formula unit, formation energy -1240 kcal/mol